Crystal structures (calculated, machine-learned potential, ±1.2 kcal/mol per atom)

ErPd2
Space group I4/mmm (No. 139), 6 atoms in the conventional cell
Cell: a = 3.867 Å, c = 8.255 Å
Er ×2 at 0.0000 0.0000 0.0000; neighbours 8 Pd at 2.83 Å, 4 Er at 3.87 Å
Pd ×4 at 0.0000 0.5000 0.2500; neighbours 4 Pd at 2.73 Å, 4 Er at 2.83 Å
Volume 61.7 Å³ per formula unit, formation energy -43 kcal/mol

---

ErPd3
Space group Pm-3m (No. 221), 4 atoms in the conventional cell
Cell: a = 4.039 Å
Er ×1 at 0.5000 0.5000 0.5000; neighbours 12 Pd at 2.86 Å, 6 Er at 4.04 Å
Pd ×3 at 0.0000 0.5000 0.0000; neighbours 4 Er at 2.86 Å, 8 Pd at 2.86 Å
Volume 65.9 Å³ per formula unit, formation energy -88 kcal/mol

---

Er2PdPt
Space group Fm-3m (No. 225), 16 atoms in the conventional cell
Cell: a = 6.852 Å
Er ×8 at 0.7500 0.2500 0.2500; neighbours 4 Pt at 2.97 Å, 4 Pd at 2.97 Å, 6 Er at 3.43 Å
Pd ×4 at 0.0000 0.0000 0.0000; neighbours 8 Er at 2.97 Å, 6 Pt at 3.43 Å
Pt ×4 at 0.0000 0.0000 0.5000; neighbours 8 Er at 2.97 Å, 6 Pd at 3.43 Å
Volume 80.4 Å³ per formula unit, formation energy -102 kcal/mol

---

Er5Pd2Sb
Space group I4/mcm (No. 140), 32 atoms in the conventional cell
Cell: a = 7.686 Å, c = 13.092 Å
Er ×4 at 0.5000 0.5000 0.5000; neighbours 4 Pd at 2.99 Å, 2 Sb at 3.27 Å, 8 Er at 3.45 Å
Er ×16 at 0.1558 0.6558 0.1428; neighbours 3 Pd at 2.92 Å, 2 Sb at 3.23 Å, 11 Er at 3.39–4.11 Å
Sb ×4 at 0.0000 0.0000 0.2500; neighbours 10 Er at 3.23–3.27 Å
Pd ×8 at 0.6361 0.1361 0.0000; neighbours 8 Er at 2.92–2.99 Å, 1 Pd at 2.96 Å
Volume 193.4 Å³ per formula unit, formation energy -157 kcal/mol

---

Er3Pd8Sb4
Space group Fm-3m (No. 225), 120 atoms in the conventional cell
Cell: a = 13.010 Å
Er ×24 at 0.0000 0.0000 0.7262; neighbours 6 Sb at 2.94–3.56 Å, 8 Pd at 2.97–3.17 Å, 4 Er at 4.16 Å
Sb ×24 at 0.2500 0.7500 0.5000; neighbours 8 Pd at 2.66–2.87 Å, 4 Er at 3.27 Å
Sb ×4 at 0.0000 0.0000 0.5000; neighbours 6 Er at 2.94 Å
Sb ×4 at 0.0000 0.5000 0.5000; neighbours 8 Pd at 2.68 Å, 6 Er at 3.56 Å
Pd ×32 at 0.6188 0.1188 0.3812; neighbours 4 Sb at 2.68–2.87 Å, 6 Pd at 2.92–3.09 Å, 3 Er at 2.97 Å
Pd ×32 at 0.8329 0.3329 0.1671; neighbours 3 Sb at 2.66 Å, 6 Pd at 2.92–3.05 Å, 3 Er at 3.17 Å
Volume 275.3 Å³ per formula unit, formation energy -332 kcal/mol

---

Er2PdSi3
Space group P6/mmm (No. 191), 12 atoms in the conventional cell
Cell: a = 8.080 Å, c = 3.950 Å
Er ×3 at 0.0000 0.5000 0.5000; neighbours 4 Pd at 3.06 Å, 8 Si at 3.06 Å, 8 Er at 3.95–4.04 Å
Er ×1 at 0.0000 0.0000 0.5000; neighbours 12 Si at 3.05 Å, 8 Er at 3.95–4.04 Å
Si ×6 at 0.3317 0.1659 0.0000; neighbours 2 Si at 2.32 Å, 1 Pd at 2.34 Å, 6 Er at 3.05 Å
Pd ×2 at 0.6667 0.3333 0.0000; neighbours 3 Si at 2.34 Å, 6 Er at 3.06 Å
Volume 111.7 Å³ per formula unit, formation energy -129 kcal/mol

---

ErPd2Si
Space group Pnma (No. 62), 16 atoms in the conventional cell
Cell: a = 7.262 Å, b = 6.881 Å, c = 5.407 Å
Er ×4 at 0.5307 0.2500 0.6402; neighbours 5 Si at 2.91–3.70 Å, 10 Pd at 2.94–3.42 Å, 4 Er at 3.79–3.82 Å
Si ×4 at 0.8786 0.2500 0.3584; neighbours 6 Pd at 2.46–2.58 Å, 5 Er at 2.91–3.70 Å
Pd ×8 at 0.1773 0.4484 0.4053; neighbours 3 Si at 2.46–2.58 Å, 4 Pd at 2.73–2.99 Å, 5 Er at 2.94–3.42 Å
Volume 67.6 Å³ per formula unit, formation energy -95 kcal/mol

---

ErPd2Sn
Space group Fm-3m (No. 225), 16 atoms in the conventional cell
Cell: a = 6.648 Å
Er ×4 at 0.0000 0.0000 0.0000; neighbours 8 Pd at 2.88 Å, 6 Sn at 3.32 Å, 12 Er at 4.70 Å
Sn ×4 at 0.0000 0.5000 0.0000; neighbours 8 Pd at 2.88 Å, 6 Er at 3.32 Å
Pd ×8 at 0.7500 0.7500 0.7500; neighbours 4 Sn at 2.88 Å, 4 Er at 2.88 Å, 6 Pd at 3.32 Å
Volume 73.5 Å³ per formula unit, formation energy -92 kcal/mol